# Lowest-energy products of mixtures of solids, 0 K (calculated)

BeSe + In2Se3: no products of lower energy found

Lu2S3 + NiS: no products of lower energy found

3 GeI4 + 4 Ce -> 3 Ge + 4 CeI3
Formation energies (eV): GeI4 -1.66; Ce 0.00; Ge 0.00; CeI3 -6.81.
ΔE = 3×(0.00) + 4×(-6.81) − 3×(-1.66) − 4×(0.00) = -22.26 ± 0.4 eV

Cr2Se3 + 2 La -> 2 Cr + La2Se3
Formation energies (eV): Cr2Se3 -3.62; La 0.00; Cr 0.00; La2Se3 -11.52.
ΔE = 2×(0.00) + 1×(-11.52) − 1×(-3.62) − 2×(0.00) = -7.90 ± 0.3 eV

3 NbI5 + 7 Ag -> 7 AgI + Nb3I8
Formation energies (eV): NbI5 -2.869; Ag 0.000; AgI -0.646; Nb3I8 -7.106.
ΔE = 7×(-0.646) + 1×(-7.106) − 3×(-2.869) − 7×(0.000) ≈ -3.02 ± 0.5 eV

PtF4 + BaF2: no products of lower energy found

# Solid-state reactions, energies at 0 K

2 BeSe + HfO2 = 2 BeO + HfSe2
Formation energies (eV): BeSe -2.11; HfO2 -11.63; BeO -6.33; HfSe2 -4.61.
ΔE = 2×(-6.33) + 1×(-4.61) − 2×(-2.11) − 1×(-11.63) = -1.42 ± 0.2 eV

2 CsBr + BeSe = Cs2Se + BeBr2
Formation energies (eV): CsBr -4.146; BeSe -2.106; Cs2Se -3.876; BeBr2 -3.672.
ΔE = 1×(-3.876) + 1×(-3.672) − 2×(-4.146) − 1×(-2.106) ≈ 2.85 ± 0.18 eV

NaCl + KF = NaF + KCl
Formation energies (eV): NaCl -4.2782; KF -5.8877; NaF -5.9729; KCl -4.5281.
ΔE = 1×(-5.9729) + 1×(-4.5281) − 1×(-4.2782) − 1×(-5.8877) ≈ -0.34 ± 0.03 eV

3 CaTe + 2 GaF3 = 3 CaF2 + Ga2Te3
Formation energies (eV): CaTe -3.788; GaF3 -11.765; CaF2 -12.776; Ga2Te3 -2.044.
ΔE = 3×(-12.776) + 1×(-2.044) − 3×(-3.788) − 2×(-11.765) ≈ -5.48 ± 0.4 eV

AlBr3 + YF3 = AlF3 + YBr3
Formation energies (eV): AlBr3 -5.15; YF3 -17.97; AlF3 -15.70; YBr3 -8.64.
ΔE = 1×(-15.70) + 1×(-8.64) − 1×(-5.15) − 1×(-17.97) = -1.22 ± 0.06 eV

ScCl3 + LaF3 = ScF3 + LaCl3
Formation energies (eV): ScCl3 -9.86; LaF3 -17.87; ScF3 -17.13; LaCl3 -11.15.
ΔE = 1×(-17.13) + 1×(-11.15) − 1×(-9.86) − 1×(-17.87) = -0.55 ± 0.06 eV

3 BeSe + Ca3N2 -> Be3N2 + 3 CaSe   -221 ± 9 kcal/mol
2 Al2Se3 + 3 ZrCl4 -> 4 AlCl3 + 3 ZrSe2   -43 ± 17 kcal/mol
Li2Te + CaBr2 -> 2 LiBr + CaTe   -8 ± 4 kcal/mol

# Lowest-energy products of mixtures of solids, 0 K

BeSe + Ca -> Be + CaSe   -2.52 ± 0.12 eV
3 Yb2Se3 + Sn -> SnSe + 2 Yb3Se4   -0.59 ± 0.6 eV
WCl4 + YCl3: no products of lower energy found
HgCl2 + Ni -> Hg + NiCl2   -0.85 ± 0.08 eV
WO3 + 3 La2O3 -> La6WO12   -2.07 ± 0.3 eV
3 TiCl4 + 4 Tm -> 3 Ti + 4 TmCl3   -15.83 ± 0.4 eV
MnBr2 + PrBr3: no products of lower energy found
PCl5 + IrCl3: no products of lower energy found

BeSe + SnSe: no products of lower energy found

BiF3 + Rh: no products of lower energy found

2 KF + ZrF4 -> K2ZrF6
Formation energies (eV): KF −5.89; ZrF4 −19.89; K2ZrF6 −32.95.
ΔE = 1×(−32.95) − 2×(−5.89) − 1×(−19.89) = −1.28 ± 0.07 eV

AcI3 + Dy: no products of lower energy found

# Solid-state reactions, energies at 0 K

3 BeSe + Cd3N2 = Be3N2 + 3 CdSe   -656 ± 40 kJ/mol
3 RbCl + LuF3 = 3 RbF + LuCl3   365 ± 7 kJ/mol

3 BeSe + Sc2Te3 ⟶ 3 BeTe + Sc2Se3   6 ± 8 kcal/mol
SrBr2 + CdTe ⟶ SrTe + CdBr2   28 ± 3 kcal/mol
3 CdCl2 + 2 LaN ⟶ Cd3N2 + 2 LaCl3   -47 ± 10 kcal/mol
3 Na2Se + 2 GdCl3 ⟶ 6 NaCl + Gd2Se3   -93 ± 12 kcal/mol
3 CdTe + 2 ScCl3 ⟶ 3 CdCl2 + Sc2Te3   80 ± 10 kcal/mol
2 GaN + Gd2O3 ⟶ Ga2O3 + 2 GdN   79 ± 7 kcal/mol
6 AgCl + Lu2Se3 ⟶ 3 Ag2Se + 2 LuCl3   -58 ± 12 kcal/mol
2 BeSe + ZrO2 ⟶ 2 BeO + ZrSe2   -37 ± 5 kcal/mol
2 Cs2O + ZrI4 ⟶ 4 CsI + ZrO2   -314 ± 4 kcal/mol
3 ZnCl2 + Nd2Se3 ⟶ 3 ZnSe + 2 NdCl3   -68 ± 10 kcal/mol

# Crystal structures (±0.03 eV/atom)

BeSe
Space group F-43m (No. 216), 8 atoms in the conventional cell
Cell: a = 5.124 Å
Be ×4; neighbours 4 Se at 2.22 Å
Se ×4; neighbours 4 Be at 2.22 Å
Volume 33.6 Å³ per formula unit, formation energy -1.053 eV/atom
Same arrangement of atoms: BN, InAs, GaGe, ZnN

---

Li2CrVO4
Space group P2/m (No. 10), 8 atoms in the conventional cell
Cell: a = 5.039 Å, b = 2.895 Å, c = 5.079 Å, β = 109.58 °
Li ×1; neighbours 6 O at 2.12–2.14 Å
Li ×1; neighbours 6 O at 2.11 Å
V ×1; neighbours 6 O at 2.00–2.02 Å
Cr ×1; neighbours 6 O at 1.99 Å
O ×2; neighbours 2 Cr at 1.99 Å, 1 V at 2.02 Å, 3 Li at 2.11 Å
O ×2; neighbours 1 Cr at 2.00 Å, 2 V at 2.00 Å, 3 Li at 2.11–2.14 Å
Volume 69.8 Å³ per formula unit, formation energy -2.462 eV/atom

---

FeAs2O7
Space group P2_1/c (No. 14), 40 atoms in the conventional cell
Cell: a = 7.210 Å, b = 9.487 Å, c = 8.144 Å, β = 112.46 °
Fe ×4; neighbours 5 O at 1.90–2.05 Å
As ×4; neighbours 4 O at 1.65–1.73 Å
As ×4; neighbours 4 O at 1.66–1.73 Å
O ×4; neighbours 1 As at 1.66 Å, 1 Fe at 1.91 Å
O ×4; neighbours 1 As at 1.65 Å, 1 Fe at 1.94 Å
O ×4; neighbours 1 As at 1.72 Å
O ×4; neighbours 2 As at 1.73 Å
O ×4; neighbours 1 As at 1.66 Å, 1 Fe at 1.93 Å
O ×4; neighbours 1 As at 1.69 Å, 1 Fe at 2.05 Å
O ×4; neighbours 1 As at 1.67 Å, 1 Fe at 1.90 Å
Volume 128.7 Å³ per formula unit, formation energy -1.221 eV/atom